Crystal structures (computed, ±0.7 kcal/mol per atom)

Sm3TaO7
Space group Cmcm (No. 63), 44 atoms in the conventional cell
Cell: a = 7.476 Å, b = 10.661 Å, c = 7.589 Å
Sm ×8; neighbours 7 O at 2.24–2.55 Å
Sm ×4; neighbours 8 O at 2.34–2.65 Å
Ta ×4; neighbours 6 O at 1.97–2.00 Å
O ×4; neighbours 2 Ta at 2.00 Å, 2 Sm at 2.55 Å
O ×4; neighbours 4 Sm at 2.24–2.38 Å
O ×16; neighbours 1 Ta at 1.97 Å, 3 Sm at 2.33–2.65 Å
O ×4; neighbours 4 Sm at 2.28–2.34 Å
Volume 151.2 Å³ per formula unit, formation energy -933 kcal/mol

---

Sm3TaO7
Space group Pnma (No. 62), 44 atoms in the conventional cell
Cell: a = 7.533 Å, b = 10.732 Å, c = 7.457 Å
Sm ×4; neighbours 8 O at 2.36–3.06 Å
Sm ×8; neighbours 7 O at 2.26–2.64 Å
Ta ×4; neighbours 6 O at 1.94–2.02 Å
O ×8; neighbours 1 Ta at 2.02 Å, 3 Sm at 2.36–2.42 Å
O ×8; neighbours 1 Ta at 1.94 Å, 3 Sm at 2.35–3.06 Å
O ×4; neighbours 2 Ta at 1.95–1.99 Å, 2 Sm at 2.64 Å
O ×8; neighbours 4 Sm at 2.26–2.38 Å
Volume 150.7 Å³ per formula unit, formation energy -931 kcal/mol

---

Sm3Ta17O47
Space group P1 (No. 1), 67 atoms in the conventional cell
Cell: a = 3.880 Å, b = 12.627 Å, c = 19.159 Å, α = 76.98 °, β = 89.99 °, γ = 89.98 °
Sm: neighbours 10 to 12 O at 2.39–3.10 Å
Ta: neighbours 6 to 7 O at 1.81–2.18 Å
O: neighbours 2 to 3 Ta at 1.81–2.18 Å, 0 to 2 Sm at 2.39–3.10 Å
Volume 914.4 Å³ per formula unit, formation energy -4924 kcal/mol

---

Sm3TaO7
Space group Cmme (No. 67), 44 atoms in the conventional cell
Cell: a = 7.636 Å, b = 14.420 Å, c = 5.462 Å
Sm ×8; neighbours 7 O at 2.14–2.71 Å
Sm ×4; neighbours 8 O at 2.35–2.55 Å
Ta ×4; neighbours 6 O at 1.98–2.00 Å
O ×4; neighbours 2 Ta at 2.00 Å, 2 Sm at 2.71 Å
O ×16; neighbours 1 Ta at 1.98 Å, 3 Sm at 2.32–2.55 Å
O ×8; neighbours 4 Sm at 2.14–2.36 Å
Volume 150.4 Å³ per formula unit, formation energy -922 kcal/mol